## Relaxed crystal structure (calculated, ±0.05 eV per atom)

HoRhIn
Space group P-62m (No. 189), 9 atoms in the conventional cell
Cell: a = 7.400 Å, c = 3.859 Å
Ho ×3 at 0.0000 0.4067 0.0000; neighbours 5 Rh at 2.96–3.01 Å, 6 In at 3.15–3.27 Å, 6 Ho at 3.86–3.89 Å
In ×3 at 0.2569 0.2569 0.5000; neighbours 4 Rh at 2.71–2.79 Å, 6 Ho at 3.15–3.27 Å, 2 In at 3.29 Å
Rh ×2 at 0.3333 0.6667 0.5000; neighbours 3 In at 2.79 Å, 6 Ho at 2.96 Å
Rh ×1 at 0.0000 0.0000 0.0000; neighbours 6 In at 2.71 Å, 3 Ho at 3.01 Å
Volume 61.0 Å³ per formula unit, formation energy -2.51 eV per formula unit


## Relaxed crystal structure (±1.2 kcal/mol per atom)

Ho3Rh9Si2Sn3
Space group P-62m (No. 189), 17 atoms in the conventional cell
Cell: a = 9.637 Å, c = 3.477 Å
Ho ×3; neighbours 10 Rh at 2.85–3.10 Å, 2 Si at 2.95 Å, 3 Sn at 3.36–3.47 Å, 2 Ho at 3.48 Å
Si ×2; neighbours 6 Rh at 2.39 Å, 3 Ho at 2.95 Å
Sn ×3; neighbours 8 Rh at 2.69–2.73 Å, 3 Ho at 3.36–3.47 Å
Rh ×6; neighbours 2 Si at 2.39 Å, 2 Sn at 2.73 Å, 6 Rh at 2.84–3.48 Å, 4 Ho at 3.08–3.10 Å
Rh ×3; neighbours 4 Sn at 2.69 Å, 6 Rh at 2.76–3.48 Å, 2 Ho at 2.85 Å
Volume 279.6 Å³ per formula unit, formation energy -367 kcal/mol